## Crystal structures (calculated, from a machine-learned potential, ±0.03 eV per atom)

### Li2VF5
Space group Pna2_1 (No. 33), 32 atoms in the conventional cell
Cell: a = 7.853 Å, b = 6.404 Å, c = 7.327 Å
Li ×4 at 0.8796 0.6740 0.7696; neighbours 4 F at 1.76–1.98 Å
Li ×4 at 0.8751 0.2278 0.0501; neighbours 5 F at 1.86–2.01 Å
V ×4 at 0.8753 0.7550 0.2418; neighbours 6 F at 1.85–2.00 Å
F ×4 at 0.9132 0.4625 0.2214; neighbours 2 Li at 1.88–1.98 Å, 1 V at 1.90 Å
F ×4 at 0.8790 0.7843 0.9903; neighbours 1 Li at 1.76 Å, 1 V at 1.85 Å
F ×4 at 0.8746 0.7578 0.5092; neighbours 1 V at 1.96 Å, 3 Li at 1.98 Å
F ×4 at 0.8742 0.2100 0.7765; neighbours 2 V at 2.00 Å, 1 Li at 2.01 Å
F ×4 at 0.8343 0.0494 0.2463; neighbours 2 Li at 1.86 Å, 1 V at 1.91 Å
Volume 92.1 Å³ per formula unit, formation energy -25.21 eV per formula unit

### Li3VF5
Space group P2_1/c (No. 14), 36 atoms in the conventional cell
Cell: a = 6.385 Å, b = 8.280 Å, c = 9.037 Å, β = 131.72 °
Li ×4 at 0.7317 0.1249 0.3197; neighbours 5 F at 1.89–2.07 Å
Li ×4 at 0.5953 0.1251 0.9356; neighbours 6 F at 1.85–2.24 Å
Li ×4 at 0.4024 0.1255 0.5586; neighbours 6 F at 1.93–2.20 Å
V ×4 at 0.0051 0.1235 0.7584; neighbours 6 F at 2.05–2.08 Å
F ×4 at 0.2261 0.1034 0.6663; neighbours 3 Li at 1.90–1.97 Å, 1 V at 2.07 Å
F ×4 at 0.6227 0.1223 0.4724; neighbours 4 Li at 1.92–2.11 Å, 1 V at 2.06 Å
F ×4 at 0.4012 0.1256 0.0376; neighbours 4 Li at 1.95–2.09 Å, 1 V at 2.07 Å
F ×4 at 0.9888 0.1263 0.2565; neighbours 3 Li at 2.07–2.24 Å, 2 V at 2.07 Å
F ×4 at 0.7599 0.1479 0.8284; neighbours 3 Li at 1.85–1.94 Å, 1 V at 2.05 Å
Volume 89.2 Å³ per formula unit, formation energy -27.69 eV per formula unit

### Li2VF5
Space group P2_12_12_1 (No. 19), 32 atoms in the conventional cell
Cell: a = 5.060 Å, b = 7.000 Å, c = 9.468 Å
Li ×4 at 0.4528 0.7036 0.2893; neighbours 4 F at 1.83–2.02 Å
Li ×4 at 0.9325 0.9087 0.4181; neighbours 6 F at 1.93–2.24 Å
V ×4 at 0.0560 0.9231 0.0551; neighbours 6 F at 1.86–2.01 Å
F ×4 at 0.8768 0.6674 0.0370; neighbours 2 V at 1.95–2.01 Å, 1 Li at 2.10 Å
F ×4 at 0.1473 0.8598 0.2435; neighbours 1 V at 1.90 Å, 2 Li at 1.94–2.01 Å
F ×4 at 0.2524 0.8335 0.5724; neighbours 3 Li at 1.93–2.24 Å, 1 V at 1.97 Å
F ×4 at 0.7681 0.9734 0.6086; neighbours 2 Li at 1.83–2.04 Å, 1 V at 1.86 Å
F ×4 at 0.5731 0.0260 0.3681; neighbours 1 V at 1.92 Å, 2 Li at 1.95–2.05 Å
Volume 83.8 Å³ per formula unit, formation energy -25.35 eV per formula unit

## Crystal structures (±0.03 eV/atom)

Li3VF5
Space group Pnma (No. 62), 36 atoms in the conventional cell
Cell: a = 7.955 Å, b = 10.111 Å, c = 4.874 Å
Li ×4 at 0.1234 0.2500 0.6851
Li ×8 at 0.1347 0.4929 0.3269
V ×4 at 0.1152 0.7500 0.7753
F ×8 at 0.0208 0.6230 0.4995
F ×8 at 0.1989 0.5983 0.0260
F ×4 at 0.1399 0.2500 0.0710
Volume 98.0 Å³ per formula unit, formation energy -3.025 eV/atom

LiVF5
Space group P2_12_12_1 (No. 19), 28 atoms in the conventional cell
Cell: a = 5.227 Å, b = 5.372 Å, c = 13.262 Å
Li ×4 at 0.6463 0.6553 0.7454
V ×4 at 0.8049 0.1383 0.5882
F ×4 at 0.0806 0.1320 0.6698
F ×4 at 0.6133 0.9704 0.6876
F ×4 at 0.6896 0.4240 0.6440
F ×4 at 0.9895 0.3325 0.4930
F ×4 at 0.8645 0.8711 0.5230
Volume 93.1 Å³ per formula unit, formation energy -3.001 eV/atom

LiVF5
Space group P2_1/c (No. 14), 56 atoms in the conventional cell
Cell: a = 5.891 Å, b = 7.953 Å, c = 14.977 Å, β = 95.79 °
Li ×4 at 0.4321 0.5922 0.9264
Li ×4 at 0.8309 0.9847 0.9251
V ×4 at 0.6962 0.7039 0.6283
V ×4 at 0.9749 0.5987 0.8456
F ×4 at 0.5290 0.0503 0.9019
F ×4 at 0.5538 0.8007 0.7068
F ×4 at 0.5816 0.8463 0.5372
F ×4 at 0.7082 0.5386 0.8786
F ×4 at 0.8443 0.5652 0.7211
F ×4 at 0.7568 0.1251 0.6961
F ×4 at 0.8911 0.8170 0.8447
F ×4 at 0.8753 0.1265 0.5442
F ×4 at 0.8770 0.5953 0.5507
F ×4 at 0.9504 0.8562 0.6509
Volume 87.3 Å³ per formula unit, formation energy -2.976 eV/atom